## Crystal structures (computed, ±0.05 eV per atom)

### CuAu3
Space group P6_3/mmc (No. 194), 8 atoms in the conventional cell
Cell: a = 5.580 Å, c = 4.616 Å
Cu ×2 at 0.6667 0.3333 0.2500
Au ×6 at 0.3380 0.1690 0.7500
Volume 62.2 Å³ per formula unit, formation energy −0.17 eV per formula unit

### CuAu
Space group P4/mmm (No. 123), 2 atoms in the conventional cell
Cell: a = 2.802 Å, c = 3.615 Å
Cu ×1 at 0.5000 0.5000 0.5000
Au ×1 at 0.0000 0.0000 0.0000
Volume 28.4 Å³ per formula unit, formation energy −0.19 eV per formula unit

### Er2CuAu
Space group Fm-3m (No. 225), 16 atoms in the conventional cell
Cell: a = 6.941 Å
Er ×8 at 0.2500 0.7500 0.7500
Cu ×4 at 0.0000 0.0000 0.5000
Au ×4 at 0.0000 0.0000 0.0000
Volume 83.6 Å³ per formula unit, formation energy −2.24 eV per formula unit